## Crystal structures of SrCuLaGaO5 (computed, ±1.4 kcal/mol)

a) Cm, 120.5 Å³ per formula unit, energy above the lowest 1.4 kcal/mol
   Sr: 9 O at 2.48–3.18 Å
   La: 9 O at 2.42–3.35 Å
   Ga: 4 O at 1.81–1.93 Å
   Cu: 5 O at 1.92–2.47 Å
   O: 0 to 2 Ga at 1.81–1.93 Å, 0 to 2 La at 2.42–3.35 Å, 0 to 2 Sr at 2.48–3.18 Å, 0 to 2 Cu at 1.92–2.47 Å
b) Cc, 121.1 Å³ per formula unit, energy above the lowest 0.0 kcal/mol
   Sr: 9 O at 2.52–3.17 Å
   La: 9 O at 2.46–3.32 Å
   Ga: 4 O at 1.80–1.90 Å
   Cu: 5 O at 1.92–2.39 Å
   O: 0 to 2 Cu at 1.92–2.39 Å, 0 to 4 La at 2.46–3.32 Å, 0 to 4 Sr at 2.52–3.17 Å, 0 to 2 Ga at 1.80–1.90 Å

## Crystal structures of Na3LaGaP3O12 (±7 meV/atom)

a) P1, 248.5 Å³ per formula unit, energy above the lowest 0 meV/atom; a = 8.858 Å, b = 8.912 Å, c = 21.654 Å, α = 89.5 °, β = 88.8 °, γ = 60.7 °
   Na: 6 to 9 O at 2.13–3.03 Å
   La: 8 to 9 O at 2.23–3.33 Å
   Ga: 5 to 6 O at 1.86–2.20 Å
   P: 4 O at 1.49–1.59 Å
   O: 1 P at 1.49–1.59 Å, 0 to 3 Na at 2.13–3.03 Å, 0 to 2 La at 2.23–3.33 Å, 0 to 1 Ga at 1.86–2.20 Å
b) P1, 248.1 Å³ per formula unit, energy above the lowest 4 meV/atom; a = 8.923 Å, b = 8.992 Å, c = 12.374 Å, α = 88.9 °, β = 89.5 °, γ = 89.3 °
   Na: 6 to 10 O at 2.19–3.05 Å
   La: 7 to 9 O at 2.32–2.97 Å
   Ga: 6 O at 1.88–2.12 Å
   P: 4 O at 1.50–1.58 Å
   O: 1 P at 1.50–1.58 Å, 0 to 3 Na at 2.19–3.05 Å, 0 to 2 La at 2.32–2.97 Å, 0 to 1 Ga at 1.88–2.12 Å

## Crystal structures of SrLa7Ga7TiO24 (±6 kcal/mol)

a) P2_1, 466.5 Å³ per formula unit, relative energy 0.9 kcal/mol; a = 5.474 Å, b = 5.503 Å, c = 30.969 Å, β = 90.1 °
   Sr: 12 O at 2.49–3.05 Å
   La: 12 O at 2.41–3.16 Å
   Ti: 6 O at 1.91–1.98 Å
   Ga: 6 O at 1.95–2.01 Å
   O: 0 to 2 Ti at 1.91–1.98 Å, 0 to 2 Ga at 1.95–2.01 Å, 2 to 4 La at 2.41–3.16 Å, 0 to 2 Sr at 2.49–3.05 Å
b) R32, 465.4 Å³ per formula unit, relative energy 0.0 kcal/mol; a = 5.506 Å, c = 106.343 Å
   Sr: 12 O at 2.53–2.98 Å
   La: 12 O at 2.42–3.09 Å
   Ti: 6 O at 1.91–1.99 Å
   Ga: 6 O at 1.95–1.99 Å
   O: 0 to 2 Ti at 1.91–1.99 Å, 2 to 4 La at 2.42–3.09 Å, 0 to 2 Sr at 2.53–2.98 Å, 0 to 2 Ga at 1.95–1.99 Å

## Relaxed crystal structure (±3 kJ/mol per atom)

BaLaGaO4
Space group P2_12_12_1 (No. 19), 28 atoms in the conventional cell
Cell: a = 5.883 Å, b = 7.220 Å, c = 9.970 Å
Ba ×4 at 0.0088 0.4169 0.0795
La ×4 at 0.0160 0.2528 0.6996
Ga ×4 at 0.9863 0.4676 0.4160
O ×4 at 0.9987 0.5985 0.5754
O ×4 at 0.7582 0.5565 0.3046
O ×4 at 0.8538 0.2461 0.4634
O ×4 at 0.2464 0.5130 0.3191
Volume 105.9 Å³ per formula unit, formation energy -2096 kJ/mol